# Crystal structures (calculated, machine-learned potential, ±1.2 kcal/mol per atom)

### Ba3Nd
Space group I4/mmm (No. 139), 8 atoms in the conventional cell
Cell: a = 5.957 Å, c = 11.760 Å
Ba ×4 at 0.0000 0.5000 0.2500; neighbours 8 Ba at 4.19–4.21 Å, 4 Nd at 4.19 Å
Ba ×2 at 0.0000 0.0000 0.5000; neighbours 8 Ba at 4.19 Å, 4 Nd at 4.21 Å
Nd ×2 at 0.5000 0.5000 0.5000; neighbours 12 Ba at 4.19–4.21 Å
Volume 208.6 Å³ per formula unit, formation energy 20 kcal/mol

---

### BaNiNd2O5
Space group Immm (No. 71), 18 atoms in the conventional cell
Cell: a = 3.823 Å, b = 5.878 Å, c = 11.564 Å
Ba ×2 at 0.5000 0.5000 0.5000; neighbours 10 O at 2.94–2.96 Å
Nd ×4 at 0.5000 0.0000 0.2976; neighbours 7 O at 2.33–2.47 Å
Ni ×2 at 0.5000 0.5000 0.0000; neighbours 6 O at 1.91–2.19 Å
O ×2 at 0.5000 0.0000 0.5000; neighbours 2 Ni at 1.91 Å, 2 Nd at 2.34 Å, 2 Ba at 2.94 Å
O ×8 at 0.5000 0.2585 0.1445; neighbours 1 Ni at 2.19 Å, 3 Nd at 2.33–2.47 Å, 2 Ba at 2.96 Å
Volume 129.9 Å³ per formula unit, formation energy -630 kcal/mol

---

### BaNiNdSbO6
Space group Pc (No. 7), 20 atoms in the conventional cell
Cell: a = 5.633 Å, b = 5.696 Å, c = 9.730 Å, β = 125.41 °
Ba ×2 at 0.2489 0.2385 0.7494; neighbours 12 O at 2.59–3.09 Å
Nd ×2 at 0.7608 0.7016 0.7473; neighbours 10 O at 2.39–3.32 Å
Ni ×2 at 0.5001 0.7579 0.9988; neighbours 6 O at 2.06–2.11 Å
Sb ×2 at 0.0008 0.7560 0.5005; neighbours 6 O at 1.97–1.99 Å
O ×2 at 0.7128 0.7189 0.2553; neighbours 1 Sb at 1.97 Å, 1 Ni at 2.06 Å, 2 Nd at 2.42–3.32 Å, 2 Ba at 2.59–3.06 Å
O ×2 at 0.7986 0.5022 0.0322; neighbours 1 Sb at 1.99 Å, 1 Ni at 2.10 Å, 2 Nd at 2.51–2.89 Å, 2 Ba at 2.62–3.09 Å
O ×2 at 0.2291 0.5180 0.4740; neighbours 1 Sb at 1.99 Å, 1 Ni at 2.10 Å, 2 Nd at 2.58–2.81 Å, 2 Ba at 2.64–3.06 Å
O ×2 at 0.3361 0.2410 0.2428; neighbours 1 Sb at 1.99 Å, 1 Ni at 2.10 Å, 2 Nd at 2.39–3.28 Å, 2 Ba at 2.78–3.01 Å
O ×2 at 0.1504 0.0361 0.4538; neighbours 1 Sb at 1.98 Å, 1 Ni at 2.11 Å, 1 Nd at 2.44 Å, 2 Ba at 2.83 Å
O ×2 at 0.7625 0.0467 0.0459; neighbours 1 Sb at 1.99 Å, 1 Ni at 2.08 Å, 1 Nd at 2.43 Å, 2 Ba at 2.79–2.87 Å
Volume 127.2 Å³ per formula unit, formation energy -579 kcal/mol


# Crystal structures (±0.9 kcal/mol per atom)

BaNdO3
Space group R-3c (No. 167), 30 atoms in the conventional cell
Cell: a = 6.200 Å, c = 14.927 Å
Ba ×6; neighbours 12 O at 2.69–3.51 Å
Nd ×6; neighbours 6 O at 2.22 Å
O ×18; neighbours 2 Nd at 2.22 Å, 4 Ba at 2.69–3.51 Å
Volume 82.8 Å³ per formula unit, formation energy -354 kcal/mol

BaNdO3
Space group Pm-3m (No. 221), 5 atoms in the conventional cell
Cell: a = 4.384 Å
Ba ×1; neighbours 12 O at 3.10 Å
Nd ×1; neighbours 6 O at 2.19 Å
O ×3; neighbours 2 Nd at 2.19 Å, 4 Ba at 3.10 Å
Volume 84.2 Å³ per formula unit, formation energy -350 kcal/mol

BaNd2O4
Space group Pnma (No. 62), 28 atoms in the conventional cell
Cell: a = 10.517 Å, b = 3.587 Å, c = 12.384 Å
Ba ×4; neighbours 8 O at 2.76–3.01 Å
Nd ×4; neighbours 6 O at 2.31–2.45 Å
Nd ×4; neighbours 6 O at 2.33–2.43 Å
O ×4; neighbours 3 Nd at 2.33–2.43 Å, 2 Ba at 2.76 Å
O ×4; neighbours 3 Nd at 2.31–2.34 Å, 2 Ba at 2.90–3.01 Å
O ×4; neighbours 3 Nd at 2.40–2.45 Å, 2 Ba at 2.76 Å
O ×4; neighbours 3 Nd at 2.35–2.39 Å, 2 Ba at 2.90 Å
Volume 116.8 Å³ per formula unit, formation energy -568 kcal/mol

Ba2NdPaO6
Space group Fm-3m (No. 225), 40 atoms in the conventional cell
Cell: a = 8.907 Å
Ba ×8; neighbours 12 O at 3.15 Å
Nd ×4; neighbours 6 O at 2.29 Å
Pa ×4; neighbours 6 O at 2.16 Å
O ×24; neighbours 1 Pa at 2.16 Å, 1 Nd at 2.29 Å, 4 Ba at 3.15 Å
Volume 176.7 Å³ per formula unit, formation energy -829 kcal/mol

BaNd2PtO5
Space group P4/mbm (No. 127), 18 atoms in the conventional cell
Cell: a = 6.714 Å, c = 5.887 Å
Ba ×2; neighbours 10 O at 2.94–2.98 Å
Nd ×4; neighbours 8 O at 2.28–2.58 Å
Pt ×2; neighbours 4 O at 2.00 Å
O ×2; neighbours 4 Nd at 2.48 Å, 2 Ba at 2.94 Å
O ×8; neighbours 1 Pt at 2.00 Å, 3 Nd at 2.28–2.58 Å, 2 Ba at 2.98 Å
Volume 132.7 Å³ per formula unit, formation energy -611 kcal/mol

Ba2NdPuO6
Space group Fm-3m (No. 225), 40 atoms in the conventional cell
Cell: a = 8.792 Å
Ba ×8; neighbours 12 O at 3.11 Å
Nd ×4; neighbours 6 O at 2.28 Å
Pu ×4; neighbours 6 O at 2.11 Å
O ×24; neighbours 1 Pu at 2.11 Å, 1 Nd at 2.28 Å, 4 Ba at 3.11 Å
Volume 169.9 Å³ per formula unit, formation energy -769 kcal/mol

Ba2NdReO6
Space group Fm-3m (No. 225), 40 atoms in the conventional cell
Cell: a = 8.486 Å
Ba ×8; neighbours 12 O at 3.00 Å
Nd ×4; neighbours 6 O at 2.28 Å
Re ×4; neighbours 6 O at 1.96 Å
O ×24; neighbours 1 Re at 1.96 Å, 1 Nd at 2.28 Å, 4 Ba at 3.00 Å
Volume 152.8 Å³ per formula unit, formation energy -659 kcal/mol

Ba2NdRuO6
Space group C2/m (No. 12), 20 atoms in the conventional cell
Cell: a = 10.318 Å, b = 5.948 Å, c = 5.983 Å, β = 125.34 °
Ba ×4; neighbours 12 O at 2.79–3.20 Å
Nd ×2; neighbours 6 O at 2.28 Å
Ru ×2; neighbours 6 O at 1.95 Å
O ×4; neighbours 1 Ru at 1.95 Å, 1 Nd at 2.28 Å, 4 Ba at 2.79–3.20 Å
O ×8; neighbours 1 Ru at 1.95 Å, 1 Nd at 2.28 Å, 4 Ba at 2.87–3.11 Å
Volume 149.8 Å³ per formula unit, formation energy -614 kcal/mol